Crystal structure (computed, ±0.05 eV/atom)

Mg2TiN2
Space group C2/m (No. 12), 20 atoms in the conventional cell
Cell: a = 9.809 Å, b = 4.363 Å, c = 6.138 Å, β = 111.13 °
Mg ×4 at 0.8343 0.5000 0.9170; neighbours 5 N at 2.19–2.31 Å
Mg ×4 at 0.9943 0.0000 0.7668; neighbours 4 N at 2.09–2.21 Å
Ti ×4 at 0.6563 0.0000 0.6089; neighbours 3 N at 1.91–2.09 Å, 1 Ti at 2.87 Å
N ×4 at 0.8231 0.0000 0.8930; neighbours 1 Ti at 1.91 Å, 5 Mg at 2.09–2.25 Å
N ×4 at 0.9995 0.5000 0.2707; neighbours 2 Ti at 1.92–2.09 Å, 4 Mg at 2.19–2.31 Å
Volume 61.3 Å³ per formula unit, formation energy -0.956 eV/atom